Relaxed crystal structures (computed, from a machine-learned potential, ±0.7 kcal/mol per atom)

### CuPdO2
Space group Pmna (No. 53), 8 atoms in the conventional cell
Cell: a = 5.224 Å, b = 4.166 Å, c = 4.193 Å
Cu ×2 at 0.5000 0.0000 0.0000; neighbours 4 O at 1.94 Å
Pd ×2 at 0.0000 0.5000 0.0000; neighbours 4 O at 2.00 Å
O ×4 at 0.7500 0.7637 0.7500; neighbours 2 Cu at 1.94 Å, 2 Pd at 2.00 Å
Volume 45.6 Å³ per formula unit, formation energy -68 kcal/mol

### Zn3Mn2Ta6O20
Space group P1 (No. 1), 31 atoms in the conventional cell
Cell: a = 7.123 Å, b = 7.166 Å, c = 7.640 Å, α = 75.69 °, β = 76.03 °, γ = 86.05 °
Ta ×1 at 0.6624 0.1440 0.3794; neighbours 6 O at 1.93–2.09 Å
Ta ×1 at 0.1681 0.6330 0.3850; neighbours 6 O at 1.93–2.03 Å
Ta ×1 at 0.8440 0.3340 0.6269; neighbours 6 O at 1.93–2.05 Å
Ta ×1 at 0.3616 0.8312 0.6172; neighbours 6 O at 1.94–2.04 Å
Ta ×1 at 0.5027 0.4995 0.9994; neighbours 6 O at 1.88–2.01 Å
Ta ×1 at 0.0260 0.9795 0.9982; neighbours 6 O at 1.89–2.15 Å
Mn ×1 at 0.1865 0.1858 0.2394; neighbours 6 O at 2.09–2.34 Å
Mn ×1 at 0.7131 0.6601 0.2410; neighbours 6 O at 2.04–2.34 Å
Zn ×1 at 0.8395 0.7764 0.7472; neighbours 4 O at 1.98–2.10 Å
Zn ×1 at 0.3018 0.3104 0.7666; neighbours 6 O at 2.01–2.34 Å
Zn ×1 at 0.5906 0.0143 0.9953; neighbours 4 O at 1.86–2.10 Å
O ×1 at 0.2541 0.9829 0.7961; neighbours 2 Ta at 1.94 Å, 1 Zn at 2.34 Å
O ×1 at 0.7446 0.4933 0.8006; neighbours 2 Ta at 1.94–2.01 Å, 1 Zn at 2.09 Å
O ×1 at 0.6438 0.3839 0.2000; neighbours 2 Ta at 1.93–2.01 Å, 1 Mn at 2.18 Å
O ×1 at 0.1471 0.8769 0.2041; neighbours 2 Ta at 1.94–1.96 Å, 1 Mn at 2.34 Å
O ×1 at 0.8906 0.5792 0.4212; neighbours 2 Ta at 1.98–2.03 Å, 1 Mn at 2.04 Å
O ×1 at 0.3912 0.0755 0.4113; neighbours 2 Ta at 1.97–2.03 Å, 1 Mn at 2.17 Å
O ×1 at 0.5879 0.2894 0.5902; neighbours 2 Ta at 1.97–2.07 Å, 1 Zn at 2.17 Å
O ×1 at 0.1013 0.7873 0.5826; neighbours 1 Zn at 1.98 Å, 2 Ta at 1.99–2.03 Å
O ×1 at 0.5504 0.7526 0.0059; neighbours 1 Ta at 1.88 Å, 1 Zn at 1.90 Å, 1 Mn at 2.31 Å
O ×1 at 0.0696 0.2368 0.9961; neighbours 1 Ta at 1.89 Å, 1 Zn at 2.09 Å, 1 Mn at 2.16 Å
O ×1 at 0.9248 0.7438 0.9863; neighbours 1 Ta at 1.91 Å, 1 Zn at 2.02 Å, 1 Mn at 2.13 Å
O ×1 at 0.4398 0.2367 0.9947; neighbours 2 Zn at 1.86–2.14 Å, 1 Ta at 1.98 Å, 1 Mn at 2.24 Å
O ×1 at 0.6348 0.8928 0.5911; neighbours 2 Ta at 1.98–2.09 Å, 1 Zn at 2.10 Å
O ×1 at 0.1266 0.3886 0.5898; neighbours 1 Zn at 2.01 Å, 2 Ta at 2.02 Å
O ×1 at 0.9144 0.1885 0.4194; neighbours 2 Ta at 1.95–2.05 Å, 1 Mn at 2.09 Å
O ×1 at 0.4252 0.6831 0.4137; neighbours 2 Ta at 1.96–2.04 Å, 1 Mn at 2.17 Å
O ×1 at 0.2637 0.4853 0.2011; neighbours 2 Ta at 1.93–1.99 Å, 1 Mn at 2.18 Å
O ×1 at 0.7546 0.9916 0.1940; neighbours 2 Ta at 1.96–2.15 Å, 1 Zn at 2.10 Å, 1 Mn at 2.34 Å
O ×1 at 0.8471 0.0930 0.8089; neighbours 2 Ta at 1.93–2.13 Å, 1 Zn at 2.04 Å
O ×1 at 0.3647 0.5874 0.7975; neighbours 2 Ta at 1.94–1.98 Å, 1 Zn at 2.15 Å
Volume 366.7 Å³ per formula unit, formation energy -1929 kcal/mol


Relaxed crystal structures (±0.03 eV/atom)

### K2LiVS4
Space group Cc (No. 9), 64 atoms in the conventional cell
Cell: a = 10.410 Å, b = 8.397 Å, c = 17.884 Å, β = 93.96 °
K ×4 at 0.8673 0.9766 0.0710
K ×4 at 0.4988 0.8217 0.2497
K ×4 at 0.4998 0.9991 0.4999
K ×4 at 0.1311 0.9764 0.4286
Li ×4 at 0.6451 0.2438 0.2166
Li ×4 at 0.3525 0.2438 0.2830
V ×4 at 0.7521 0.0570 0.3546
V ×4 at 0.2456 0.0571 0.1449
S ×4 at 0.8041 0.0213 0.2412
S ×4 at 0.7582 0.8329 0.4106
S ×4 at 0.6157 0.7196 0.0865
S ×4 at 0.5589 0.1525 0.3472
S ×4 at 0.4388 0.1526 0.1524
S ×4 at 0.3822 0.7194 0.4130
S ×4 at 0.2395 0.8330 0.0888
S ×4 at 0.1933 0.0214 0.2582
Volume 195.0 Å³ per formula unit, formation energy -1.279 eV/atom

---

### Cu3In2GaSe6
Space group C2 (No. 5), 48 atoms in the conventional cell
Cell: a = 8.067 Å, b = 11.394 Å, c = 12.760 Å, β = 108.38 °
In ×2 at 0.0000 0.7505 0.5000
In ×4 at 0.6663 0.5002 0.3294
In ×2 at 0.0000 0.4996 0.0000
Ga ×4 at 0.8338 0.2494 0.1681
Cu ×2 at 0.0000 0.2486 0.5000
Cu ×4 at 0.8279 0.7508 0.1587
Cu ×4 at 0.1669 0.5004 0.3292
Cu ×2 at 0.0000 0.9989 0.0000
Se ×4 at 0.7350 0.6285 0.9955
Se ×4 at 0.0757 0.6276 0.6782
Se ×4 at 0.9057 0.1302 0.3333
Se ×4 at 0.0794 0.8676 0.1570
Se ×4 at 0.9145 0.3682 0.8266
Se ×4 at 0.2341 0.3783 0.4919
Volume 278.2 Å³ per formula unit, formation energy -0.609 eV/atom

---

### Li6Mo2O7
Space group P1 (No. 1), 30 atoms in the conventional cell
Cell: a = 5.790 Å, b = 5.868 Å, c = 8.139 Å, α = 90.05 °, β = 90.92 °, γ = 91.24 °
Li ×1 at 0.7523 0.9724 0.7687
Li ×1 at 0.9949 0.7743 0.0012
Li ×1 at 0.7468 0.5119 0.7325
Li ×1 at 0.2243 0.5155 0.2761
Li ×1 at 0.4886 0.2848 0.5035
Li ×1 at 0.9991 0.2880 0.4955
Li ×1 at 0.2494 0.9569 0.2322
Li ×1 at 0.2589 0.9686 0.7612
Li ×1 at 0.5008 0.6825 0.5123
Li ×1 at 0.0016 0.6860 0.5033
Li ×1 at 0.5132 0.7857 0.9819
Li ×1 at 0.7663 0.9984 0.2276
Mo ×1 at 0.0401 0.2718 0.9856
Mo ×1 at 0.2488 0.4930 0.7632
Mo ×1 at 0.7240 0.5083 0.2476
Mo ×1 at 0.4839 0.2782 0.0032
O ×1 at 0.9807 0.2790 0.2362
O ×1 at 0.9781 0.7527 0.2683
O ×1 at 0.0185 0.7301 0.7412
O ×1 at 0.4941 0.7369 0.7428
O ×1 at 0.2478 0.4847 0.5139
O ×1 at 0.2573 0.5466 0.0189
O ×1 at 0.7674 0.5077 0.9926
O ×1 at 0.4926 0.2488 0.7493
O ×1 at 0.4949 0.2399 0.2578
O ×1 at 0.0111 0.2360 0.7425
O ×1 at 0.7522 0.0402 0.9969
O ×1 at 0.2514 0.0109 0.9993
O ×1 at 0.5142 0.7338 0.2596
O ×1 at 0.7466 0.4764 0.4851
Volume 138.2 Å³ per formula unit, formation energy -2.150 eV/atom